# Crystal structures (computed, machine-learned potential, ±0.05 eV per atom)

### Co2O3F
Space group C2/m (No. 12), 48 atoms in the conventional cell
Cell: a = 16.974 Å, b = 5.753 Å, c = 4.401 Å, β = 92.41 °
Co ×4 at 0.3816 0.0000 0.4794; neighbours 5 O at 1.82–1.87 Å, 1 F at 1.88 Å
Co ×4 at 0.3710 0.5000 0.5198; neighbours 5 O at 1.82–1.87 Å, 1 F at 2.02 Å
Co ×4 at 0.5000 0.7598 0.0000; neighbours 4 O at 1.82 Å, 2 F at 1.93 Å
Co ×4 at 0.2500 0.2500 0.0000; neighbours 4 O at 1.83–1.87 Å, 2 F at 2.00 Å
O ×4 at 0.3013 0.5000 0.8228; neighbours 3 Co at 1.82–1.87 Å
O ×4 at 0.0563 0.5000 0.8492; neighbours 3 Co at 1.82 Å
O ×8 at 0.4317 0.2509 0.6680; neighbours 3 Co at 1.83–1.87 Å
O ×8 at 0.1765 0.7511 0.6833; neighbours 3 Co at 1.83–1.87 Å
F ×4 at 0.3100 0.0000 0.7932; neighbours 3 Co at 1.88–2.00 Å
F ×4 at 0.0550 0.0000 0.8283; neighbours 3 Co at 1.93–2.02 Å
Volume 53.7 Å³ per formula unit, formation energy -7.39 eV per formula unit

---

### Li2Ti3O6
Space group C2/c (No. 15), 44 atoms in the conventional cell
Cell: a = 5.615 Å, b = 8.923 Å, c = 8.681 Å, β = 105.63 °
Li ×8 at 0.6596 0.6618 0.0920; neighbours 5 O at 1.91–2.03 Å
Ti ×4 at 0.0000 0.8853 0.2500; neighbours 6 O at 1.90–2.12 Å, 2 Ti at 2.90 Å
Ti ×8 at 0.1569 0.6080 0.0744; neighbours 6 O at 1.93–2.17 Å, 2 Ti at 2.69–2.90 Å
O ×8 at 0.1580 0.8516 0.0789; neighbours 3 Ti at 1.93–2.17 Å, 1 Li at 1.99 Å
O ×8 at 0.1798 0.3833 0.0813; neighbours 2 Li at 1.98 Å, 3 Ti at 1.99–2.01 Å
O ×4 at 0.0000 0.6474 0.2500; neighbours 3 Ti at 1.99–2.12 Å, 2 Li at 2.03 Å
O ×4 at 0.0000 0.0986 0.2500; neighbours 3 Ti at 1.90–2.11 Å, 2 Li at 1.91 Å
Volume 104.7 Å³ per formula unit, formation energy -32.99 eV per formula unit

---

### MgCr3S6O24
Space group R3 (No. 146), 102 atoms in the conventional cell
Cell: a = 8.131 Å, c = 21.177 Å
Mg ×3 at 0.6667 0.3333 0.8550; neighbours 6 O at 2.00–2.58 Å
Cr ×3 at 0.0000 0.0000 0.8476; neighbours 6 O at 1.93–1.98 Å
Cr ×3 at 0.6667 0.3333 0.6918; neighbours 6 O at 1.99 Å
Cr ×3 at 0.3333 0.6667 0.8160; neighbours 6 O at 1.87 Å
S ×9 at 0.6260 0.9561 0.9145; neighbours 4 O at 1.44–1.50 Å
S ×9 at 0.2981 0.0040 0.7488; neighbours 4 O at 1.41–1.51 Å
O ×9 at 0.7658 0.7716 0.6872; neighbours 1 S at 1.41 Å
O ×9 at 0.7666 0.8994 0.8993; neighbours 1 S at 1.47 Å, 1 Cr at 1.98 Å
O ×9 at 0.4662 0.8812 0.8675; neighbours 1 S at 1.50 Å, 1 Cr at 1.87 Å
O ×9 at 0.7081 0.1594 0.9113; neighbours 1 S at 1.44 Å, 1 Mg at 2.00 Å
O ×9 at 0.2528 0.8090 0.7688; neighbours 1 S at 1.50 Å, 1 Cr at 1.88 Å
O ×9 at 0.2249 0.0837 0.7968; neighbours 1 S at 1.48 Å, 1 Cr at 1.93 Å
O ×9 at 0.5106 0.1341 0.7549; neighbours 1 S at 1.51 Å, 1 Cr at 1.99 Å, 1 Mg at 2.58 Å
O ×9 at 0.3274 0.4554 0.9758; neighbours 1 S at 1.46 Å, 1 Cr at 1.99 Å
Volume 404.2 Å³ per formula unit, formation energy -58.87 eV per formula unit

---

### Mg14GaSb
Space group P-6m2 (No. 187), 16 atoms in the conventional cell
Cell: a = 6.294 Å, c = 10.296 Å
Mg ×3 at 0.6646 0.8323 0.0000; neighbours 10 Mg at 3.11–3.17 Å, 2 Ga at 3.15 Å
Mg ×3 at 0.6662 0.8331 0.5000; neighbours 10 Mg at 3.14–3.19 Å, 2 Sb at 3.15 Å
Mg ×6 at 0.8338 0.1662 0.2448; neighbours 10 Mg at 3.11–3.19 Å, 1 Ga at 3.11 Å, 1 Sb at 3.20 Å
Mg ×2 at 0.3333 0.6667 0.2506; neighbours 12 Mg at 3.14 Å
Ga ×1 at 0.6667 0.3333 0.0000; neighbours 12 Mg at 3.11–3.15 Å
Sb ×1 at 0.6667 0.3333 0.5000; neighbours 12 Mg at 3.15–3.20 Å
Volume 353.2 Å³ per formula unit, formation energy -0.81 eV per formula unit
Same arrangement of atoms: Mg14TiW, Mg14MoMn, BaMg14W, LiMg14Ni

---

### CaAgPb
Space group P-6m2 (No. 187), 9 atoms in the conventional cell
Cell: a = 4.845 Å, c = 10.978 Å
Ca ×2 at 0.6667 0.3333 0.6669; neighbours 6 Ag at 3.19–3.34 Å, 6 Pb at 3.34–3.44 Å, 2 Ca at 3.66 Å
Ca ×1 at 0.6667 0.3333 0.0000; neighbours 6 Pb at 3.25 Å, 6 Ag at 3.51 Å, 2 Ca at 3.66 Å
Ag ×1 at 0.3333 0.6667 0.5000; neighbours 3 Pb at 2.80 Å, 6 Ca at 3.34 Å
Ag ×2 at 0.0000 0.0000 0.8075; neighbours 4 Pb at 2.84–3.38 Å, 6 Ca at 3.19–3.51 Å
Pb ×2 at 0.3333 0.6667 0.8498; neighbours 3 Ag at 2.84 Å, 6 Ca at 3.25–3.44 Å, 1 Pb at 3.30 Å
Pb ×1 at 0.0000 0.0000 0.5000; neighbours 5 Ag at 2.80–3.38 Å, 6 Ca at 3.34 Å
Volume 74.4 Å³ per formula unit, formation energy -1.35 eV per formula unit
Same arrangement of atoms: CaAgSn

---

### LiCdN
Space group F-43m (No. 216), 12 atoms in the conventional cell
Cell: a = 5.299 Å
Li ×4 at 0.7500 0.2500 0.2500; neighbours 4 N at 2.29 Å
Cd ×4 at 0.7500 0.2500 0.7500; neighbours 4 N at 2.29 Å
N ×4 at 0.0000 0.0000 0.0000; neighbours 4 Li at 2.29 Å, 4 Cd at 2.29 Å
Volume 37.2 Å³ per formula unit, formation energy -0.06 eV per formula unit
Same arrangement of atoms: CeOF, PuOF, LiScSn

---

### Y3Ge
Space group I4/mmm (No. 139), 8 atoms in the conventional cell
Cell: a = 4.489 Å, c = 10.339 Å
Y ×4 at 0.5000 0.0000 0.7500; neighbours 12 Y at 3.17–4.49 Å, 4 Ge at 3.42 Å
Y ×2 at 0.5000 0.5000 0.0000; neighbours 4 Ge at 3.17 Å, 12 Y at 3.42–4.49 Å
Ge ×2 at 0.5000 0.5000 0.5000; neighbours 12 Y at 3.17–3.42 Å
Volume 104.2 Å³ per formula unit, formation energy -1.24 eV per formula unit
Same arrangement of atoms: Er3Sn, Pr3Ag

---

### Mn
Space group P-1 (No. 2), 22 atoms in the conventional cell
Cell: a = 6.928 Å, b = 6.952 Å, c = 6.999 Å, α = 110.95 °, β = 96.69 °, γ = 116.06 °
Mn ×2 at 0.1499 0.1049 0.3193; neighbours 13 Mn at 2.29–3.75 Å
Mn ×2 at 0.5173 0.3281 0.9180; neighbours 15 Mn at 2.39–3.73 Å
Mn ×2 at 0.8864 0.7534 0.9630; neighbours 17 Mn at 2.49–3.64 Å
Mn ×2 at 0.1798 0.6202 0.8188; neighbours 14 Mn at 2.41–3.69 Å
Mn ×2 at 0.4992 0.5497 0.6843; neighbours 14 Mn at 2.40–3.64 Å
Mn ×2 at 0.1500 0.2336 0.6699; neighbours 15 Mn at 2.29–3.75 Å
Mn ×2 at 0.4836 0.1642 0.5090; neighbours 17 Mn at 2.31–3.75 Å
Mn ×2 at 0.2220 0.9036 0.6653; neighbours 17 Mn at 2.48–3.65 Å
Mn ×2 at 0.1682 0.7073 0.2089; neighbours 15 Mn at 2.41–3.65 Å
Mn ×2 at 0.3799 0.0365 0.0962; neighbours 15 Mn at 2.37–3.71 Å
Mn ×2 at 0.8345 0.5125 0.5582; neighbours 15 Mn at 2.43–3.73 Å
Volume 12.2 Å³ per formula unit, formation energy 0.13 eV per formula unit


# Polymorphs of Na3CoF6 (±6 kJ/mol)

A) P2_1/c, 115.4 Å³ per formula unit, relative energy 0.0 kJ/mol; a = 5.355 Å, b = 5.594 Å, c = 9.362 Å, β = 124.6 °
   Na (0.272, 0.939, 0.254): 8 F at 2.26–2.83 Å
   Na (0.500, 0.500, 0.500): 6 F at 2.20–2.26 Å
   Co (0.000, 0.500, 0.000): 6 F at 1.83 Å
   F (0.234, 0.228, 0.068): 1 Co at 1.84 Å, 4 Na at 2.26–2.83 Å
   F (0.110, 0.550, 0.222): 1 Co at 1.84 Å, 3 Na at 2.24–2.30 Å
   F (0.329, 0.676, 0.051): 1 Co at 1.83 Å, 4 Na at 2.20–2.70 Å

B) Fm-3m, 122.5 Å³ per formula unit, relative energy 73.9 kJ/mol; a = 7.883 Å
   Na (0.750, 0.750, 0.250): 12 F at 2.79 Å
   Na (0.000, 0.000, 0.500): 6 F at 2.12 Å
   Co (0.000, 0.000, 0.000): 6 F at 1.82 Å
   F (0.731, 0.000, 0.500): 1 Co at 1.82 Å, 5 Na at 2.12–2.79 Å


# Bond lengths by coordination number

| bond | neighbours | average length, median (Å) | average length, middle 80% (Å) | crystals | example |
| --- | --- | --- | --- | --- | --- |
| Co(III)–F | 6 | 1.89 | 1.83–1.92 | 56 | Li3CoF6 |


# Polymorphs of Li3CoO2F (±1.1 kcal/mol)

a) P-1, 69.2 Å³ per formula unit, energy above the lowest 6.6 kcal/mol
   Li: 3 O at 1.90–1.99 Å, 1 F at 2.20 Å
   Li: 2 O at 1.87–1.89 Å, 2 F at 1.88–2.01 Å
   Li: 1 F at 1.86 Å, 3 O at 1.92–2.01 Å
   Co: 3 O at 1.94–1.98 Å, 1 F at 2.03 Å
   O: 5 Li at 1.89–2.01 Å, 1 Co at 1.94 Å
   O: 3 Li at 1.87–2.00 Å, 2 Co at 1.96–1.98 Å
   F: 4 Li at 1.86–2.20 Å, 1 Co at 2.03 Å

b) Pnnm, 70.4 Å³ per formula unit, energy above the lowest 0.0 kcal/mol
   Li: 1 F at 1.83 Å, 3 O at 1.91–2.03 Å
   Li: 1 F at 1.82 Å, 3 O at 1.93–2.01 Å
   Li: 2 F at 1.88 Å, 3 O at 1.97–2.48 Å
   Co: 3 O at 1.82–1.99 Å
   O: 2 Co at 1.88–1.99 Å, 4 Li at 1.93–2.48 Å
   O: 1 Co at 1.82 Å, 5 Li at 1.91–2.17 Å
   F: 4 Li at 1.82–1.88 Å